Crystal structures (computed, machine-learned potential, ±3 kJ/mol per atom)

### CrNbO4
Space group C2/m (No. 12), 48 atoms in the conventional cell
Cell: a = 9.521 Å, b = 8.709 Å, c = 7.743 Å, β = 113.93 °
Nb ×4; neighbours 6 O at 1.78–2.34 Å
Nb ×4; neighbours 6 O at 1.79–2.34 Å
Cr ×4; neighbours 6 O at 1.91–2.04 Å
Cr ×4; neighbours 6 O at 1.91–2.04 Å
O ×4; neighbours 1 Cr at 1.96 Å, 3 Nb at 1.99–2.34 Å
O ×4; neighbours 3 Cr at 1.99–2.04 Å, 1 Nb at 2.04 Å
O ×8; neighbours 1 Nb at 1.78 Å, 1 Cr at 1.91 Å
O ×8; neighbours 1 Nb at 1.79 Å, 1 Cr at 1.91 Å
O ×8; neighbours 2 Cr at 1.97–2.04 Å, 2 Nb at 2.02–2.34 Å
Volume 73.4 Å³ per formula unit, formation energy -1513 kJ/mol

### CrNbO4
Space group Cmmm (No. 65), 12 atoms in the conventional cell
Cell: a = 6.439 Å, b = 6.547 Å, c = 3.046 Å
Nb ×2; neighbours 6 O at 1.95–1.99 Å
Cr ×2; neighbours 6 O at 1.98 Å
O ×4; neighbours 1 Nb at 1.95 Å, 2 Cr at 1.98 Å
O ×4; neighbours 2 Nb at 1.99 Å, 1 Cr at 1.99 Å
Volume 64.2 Å³ per formula unit, formation energy -1521 kJ/mol

### CrNbO4
Space group Pbcn (No. 60), 24 atoms in the conventional cell
Cell: a = 4.478 Å, b = 11.533 Å, c = 4.854 Å
Nb ×4; neighbours 6 O at 1.90–2.08 Å
Cr ×4; neighbours 6 O at 1.95–1.99 Å
O ×8; neighbours 1 Cr at 1.96 Å, 2 Nb at 2.01–2.08 Å
O ×8; neighbours 1 Nb at 1.90 Å, 2 Cr at 1.95–1.99 Å
Volume 62.7 Å³ per formula unit, formation energy -1536 kJ/mol

---

Crystal structure

CrNbO4
Space group I4_1md (No. 109), 24 atoms in the conventional cell
Cell: a = 6.563 Å, c = 5.989 Å
Nb ×4 at 0.0000 0.5000 0.2623; neighbours 6 O at 1.91–2.03 Å
Cr ×4 at 0.5000 0.0000 0.2512; neighbours 6 O at 1.96–2.01 Å
O ×8 at 0.1951 0.0000 0.7484; neighbours 1 Cr at 1.96 Å, 2 Nb at 2.00–2.03 Å
O ×8 at 0.1985 0.0000 0.2448; neighbours 1 Nb at 1.91 Å, 2 Cr at 1.98–2.01 Å
Volume 64.5 Å³ per formula unit, formation energy -1534 kJ/mol
Same arrangement of atoms: AlTaO4, RhVO4, TiTaO4, RhSbO4